## Crystal structures of BaEuSnWO6 (computed, ±7 meV/atom)

A) P1, 158.2 Å³ per formula unit, energy above the lowest 0 meV/atom
   Ba: 7 to 11 O at 2.56–3.61 Å
   Eu: 6 to 9 O at 2.40–3.28 Å
   Sn: 3 to 4 O at 2.04–2.73 Å
   W: 6 O at 1.81–2.17 Å
   O: 0 to 1 Sn at 2.04–2.73 Å, 1 W at 1.81–2.17 Å, 0 to 2 Eu at 2.40–3.28 Å, 1 to 3 Ba at 2.56–3.61 Å

B) P1, 152.2 Å³ per formula unit, energy above the lowest 16 meV/atom
   Ba: 7 to 11 O at 2.58–3.61 Å
   Eu: 7 to 9 O at 2.41–3.24 Å
   Sn: 5 O at 2.06–2.91 Å
   W: 6 O at 1.82–2.08 Å
   O: 1 W at 1.82–2.08 Å, 1 to 2 Eu at 2.41–3.24 Å, 0 to 1 Sn at 2.06–2.91 Å, 1 to 2 Ba at 2.58–3.61 Å

C) F-43m, 153.1 Å³ per formula unit, energy above the lowest 153 meV/atom
   Ba: 12 O at 3.01 Å
   Eu: 12 O at 3.01 Å
   Sn: 6 O at 2.33 Å
   W: 6 O at 1.91 Å
   O: 1 W at 1.91 Å, 1 Sn at 2.33 Å, 2 Ba at 3.01 Å, 2 Eu at 3.01 Å

---

## KTEuWO6 in P4_2 (No. 77): T = Ce, Pr, Nd and Sm (±0.03 eV per atom)

| compound | a (Å) | c (Å) | formation energy from the elements (eV per formula unit) |
| --- | --- | --- | --- |
| KCeEuWO6 | 8.400 | 8.309 | -28.94 |
| KPrEuWO6 | 8.381 | 8.297 | -28.87 |
| KNdEuWO6 | 8.362 | 8.272 | -28.96 |
| KSmEuWO6 | 8.321 | 8.233 | -29.10 |

---

## Crystal structures of LiEuW2O8 (±1.9 kcal/mol)

1) I-4, 148.5 Å³ per formula unit, energy above the lowest 7.3 kcal/mol; a = 5.178 Å, c = 11.079 Å
   Li (0.000, 0.500, 0.750): 8 O at 2.38–2.44 Å
   Eu (0.500, 0.500, 0.500): 8 O at 2.37–2.41 Å
   W (0.500, 0.000, 0.750): 8 O at 1.79–2.83 Å
   W (0.000, 0.000, 0.500): 8 O at 1.79–2.81 Å
   O (0.657, 0.759, 0.661): 2 W at 1.79–2.81 Å, 1 Eu at 2.37 Å, 1 Li at 2.44 Å
   O (0.245, 0.158, 0.413): 2 W at 1.79–2.83 Å, 1 Li at 2.38 Å, 1 Eu at 2.41 Å

2) P2/c, 146.3 Å³ per formula unit, energy above the lowest 0.0 kcal/mol; a = 4.979 Å, b = 5.832 Å, c = 10.878 Å, β = 112.1 °
   Li (0.000, 0.769, 0.250): 4 O at 2.06 Å
   Eu (0.500, 0.298, 0.250): 8 O at 2.25–2.84 Å
   W (0.266, 0.820, 0.020): 6 O at 1.77–2.26 Å
   O (0.137, 0.890, 0.593): 2 W at 1.96–2.08 Å, 1 Eu at 2.25 Å
   O (0.294, 0.377, 0.401): 1 W at 1.78 Å, 1 Eu at 2.28 Å
   O (0.361, 0.926, 0.384): 2 W at 1.86–2.26 Å, 1 Li at 2.06 Å, 1 Eu at 2.84 Å
   O (0.222, 0.635, 0.140): 1 W at 1.77 Å, 1 Li at 2.06 Å, 1 Eu at 2.44 Å

---

## Relaxed crystal structures (±0.03 eV/atom)

NiEu2WO6
Space group Fm-3m (No. 225), 40 atoms in the conventional cell
Cell: a = 7.849 Å
Eu ×8 at 0.2500 0.2500 0.2500
Ni ×4 at 0.0000 0.0000 0.0000
W ×4 at 0.0000 0.0000 0.5000
O ×24 at 0.2571 0.0000 0.0000
Volume 120.9 Å³ per formula unit, formation energy −2.635 eV/atom

RbK2TaBr6
Space group Fm-3m (No. 225), 40 atoms in the conventional cell
Cell: a = 11.453 Å
K ×8 at 0.7500 0.7500 0.7500
Rb ×4 at 0.0000 0.5000 0.0000
Ta ×4 at 0.0000 0.5000 0.5000
Br ×24 at 0.2272 0.0000 0.0000
Volume 375.6 Å³ per formula unit, formation energy −1.413 eV/atom

KEuSn2O6
Space group Cm (No. 8), 20 atoms in the conventional cell
Cell: a = 7.952 Å, b = 7.902 Å, c = 5.656 Å, β = 134.20 °
K ×2 at 0.5047 0.0000 0.0053
Eu ×2 at 0.0246 0.0000 0.0010
Sn ×4 at 0.5021 0.7505 0.4998
O ×2 at 0.0099 0.0000 0.3996
O ×2 at 0.4397 0.0000 0.4986
O ×4 at 0.7740 0.8098 0.5489
O ×4 at 0.2342 0.2137 0.9993
Volume 127.4 Å³ per formula unit, formation energy −2.322 eV/atom

La2Fe2S5
Space group Cmc2_1 (No. 36), 36 atoms in the conventional cell
Cell: a = 3.992 Å, b = 16.413 Å, c = 11.151 Å
La ×4 at 0.0000 0.1243 0.9323
La ×4 at 0.0000 0.1193 0.5492
Fe ×4 at 0.0000 0.4169 0.7181
Fe ×4 at 0.5000 0.2999 0.7498
S ×4 at 0.5000 0.4614 0.7977
S ×4 at 0.0000 0.4899 0.5312
S ×4 at 0.5000 0.1515 0.7435
S ×4 at 0.0000 0.3028 0.8938
S ×4 at 0.5000 0.2014 0.0945
Volume 182.6 Å³ per formula unit, formation energy −1.590 eV/atom

---

## Crystal structures of EuY2O4 (±7 meV/atom)

a) Pnma, 100.7 Å³ per formula unit, energy above the lowest 0 meV/atom; a = 9.992 Å, b = 3.396 Å, c = 11.871 Å
   Eu (0.748, 0.750, 0.649): 8 O at 2.59–2.88 Å
   Y (0.578, 0.750, 0.888): 6 O at 2.24–2.32 Å
   Y (0.577, 0.750, 0.389): 6 O at 2.20–2.35 Å
   O (0.513, 0.250, 0.284): 3 Y at 2.20–2.24 Å, 2 Eu at 2.72–2.88 Å
   O (0.575, 0.750, 0.078): 3 Y at 2.25–2.32 Å, 2 Eu at 2.59 Å
   O (0.627, 0.250, 0.519): 3 Y at 2.31–2.35 Å, 2 Eu at 2.59 Å
   O (0.712, 0.250, 0.825): 3 Y at 2.25–2.29 Å, 2 Eu at 2.71 Å
b) Fd-3m, 115.0 Å³ per formula unit, energy above the lowest 22 meV/atom; a = 9.725 Å; origin choice 2
   Eu (0.125, 0.125, 0.625): 4 O at 2.38 Å
   Y (0.250, 0.750, 0.500): 6 O at 2.28 Å
   O (0.267, 0.267, 0.767): 3 Y at 2.28 Å, 1 Eu at 2.38 Å

---

## Relaxed crystal structure (±0.05 eV/atom)

### MgEuZn2
Space group Fm-3m (No. 225), 16 atoms in the conventional cell
Cell: a = 7.032 Å
Eu ×4 at 0.0000 0.0000 0.5000; neighbours 8 Zn at 3.04 Å, 6 Mg at 3.52 Å
Mg ×4 at 0.5000 0.0000 0.5000; neighbours 8 Zn at 3.04 Å, 6 Eu at 3.52 Å
Zn ×8 at 0.2500 0.2500 0.2500; neighbours 4 Mg at 3.04 Å, 4 Eu at 3.04 Å
Volume 86.9 Å³ per formula unit, formation energy -0.193 eV/atom
Same arrangement of atoms: RbTl2Bi, ScNi2Sn, YbSmAg2, LiAuAl2

---

## Crystal structures of EuFeBiZrO6 (±6 kJ/mol)

A) P1, 133.0 Å³ per formula unit, relative energy 44.7 kJ/mol; a = 5.663 Å, b = 5.682 Å, c = 5.763 Å, α = 60.7 °, β = 89.9 °, γ = 60.2 °
   Eu: 11 O at 2.49–3.24 Å
   Zr: 6 O at 1.97–2.25 Å
   Fe: 6 O at 1.98–2.08 Å
   Bi: 7 O at 2.22–2.91 Å
   O: 1 Fe at 1.98–2.08 Å, 1 Zr at 1.97–2.25 Å, 1 to 2 Bi at 2.22–2.91 Å, 1 to 2 Eu at 2.49–3.24 Å
B) P1, 127.9 Å³ per formula unit, relative energy 0.0 kJ/mol; a = 7.832 Å, b = 8.090 Å, c = 8.098 Å, α = 94.1 °, β = 90.9 °, γ = 90.8 °
   Eu: 8 to 9 O at 2.28–3.29 Å
   Zr: 6 O at 2.04–2.17 Å
   Fe: 6 O at 2.03–2.24 Å
   Bi: 6 to 8 O at 2.16–2.92 Å
   O: 1 Fe at 2.03–2.24 Å, 1 Zr at 2.04–2.17 Å, 0 to 2 Eu at 2.28–3.29 Å, 0 to 2 Bi at 2.16–2.92 Å

---

## Relaxed crystal structures (±1.2 kcal/mol per atom)

EuFeBiZrO6
Space group P1 (No. 1), 40 atoms in the conventional cell
Cell: a = 7.832 Å, b = 8.090 Å, c = 8.098 Å, α = 94.08 °, β = 90.91 °, γ = 90.82 °
Eu ×1 at 0.9994 0.4620 0.5216
Eu ×1 at 0.4975 0.0431 0.9778
Eu ×1 at 0.9988 0.4788 0.0509
Eu ×1 at 0.0016 0.9718 0.5437
Zr ×1 at 0.2519 0.7432 0.7582
Zr ×1 at 0.7561 0.2526 0.7477
Zr ×1 at 0.7525 0.7545 0.2455
Zr ×1 at 0.2508 0.2450 0.2595
Fe ×1 at 0.7498 0.2456 0.2552
Fe ×1 at 0.2450 0.7493 0.2491
Fe ×1 at 0.2458 0.2534 0.7502
Fe ×1 at 0.7511 0.7484 0.7552
Bi ×1 at 0.4967 0.0074 0.4793
Bi ×1 at 0.5002 0.5136 0.9801
Bi ×1 at 0.0019 0.9734 0.0149
Bi ×1 at 0.5069 0.5311 0.4850
O ×1 at 0.9982 0.7168 0.6716
O ×1 at 0.0035 0.3393 0.7916
O ×1 at 0.0018 0.8224 0.2941
O ×1 at 0.9984 0.2130 0.1555
O ×1 at 0.1940 0.9993 0.8149
O ×1 at 0.2995 0.0035 0.1783
O ×1 at 0.8187 0.0141 0.8049
O ×1 at 0.6970 0.9920 0.1778
O ×1 at 0.1994 0.6755 0.9896
O ×1 at 0.7957 0.6720 0.0036
O ×1 at 0.3194 0.3031 0.0126
O ×1 at 0.6902 0.3070 0.9989
O ×1 at 0.5041 0.7995 0.8164
O ×1 at 0.4973 0.1652 0.7159
O ×1 at 0.4932 0.6690 0.2106
O ×1 at 0.5031 0.2978 0.3378
O ×1 at 0.2941 0.5005 0.6644
O ×1 at 0.1792 0.4902 0.2989
O ×1 at 0.7036 0.4892 0.6737
O ×1 at 0.8110 0.5082 0.3045
O ×1 at 0.2929 0.8283 0.5134
O ×1 at 0.7041 0.8287 0.4991
O ×1 at 0.1783 0.1978 0.4925
O ×1 at 0.8173 0.1945 0.5055
Volume 127.9 Å³ per formula unit, formation energy -588 kcal/mol

---

Na3TaSi3GeO12
Space group Cc (No. 9), 80 atoms in the conventional cell
Cell: a = 15.180 Å, b = 8.711 Å, c = 8.804 Å, β = 124.46 °
Na ×4 at 0.2558 0.7188 0.9866
Na ×4 at 0.4967 0.1104 0.7486
Na ×4 at 0.1763 0.9390 0.2213
Ta ×4 at 0.3945 0.2543 0.9367
Si ×4 at 0.0061 0.9597 0.7623
Si ×4 at 0.3562 0.8779 0.7652
Si ×4 at 0.1386 0.3967 0.7494
Ge ×4 at 0.1019 0.7463 0.5673
O ×4 at 0.1412 0.5794 0.7307
O ×4 at 0.3485 0.0657 0.7752
O ×4 at 0.4381 0.5664 0.5804
O ×4 at 0.0745 0.0666 0.9426
O ×4 at 0.2476 0.8068 0.7253
O ×4 at 0.2433 0.3129 0.7806
O ×4 at 0.3709 0.8600 0.5971
O ×4 at 0.1208 0.3663 0.9108
O ×4 at 0.4586 0.8101 0.9539
O ×4 at 0.0420 0.3196 0.5578
O ×4 at 0.0907 0.8546 0.7518
O ×4 at 0.4177 0.3496 0.7564
Volume 240.0 Å³ per formula unit, formation energy -1271 kcal/mol

---

YbPd2Si2
Space group I4/mmm (No. 139), 10 atoms in the conventional cell
Cell: a = 4.110 Å, c = 9.862 Å
Yb ×2 at 0.0000 0.0000 0.0000
Si ×4 at 0.0000 0.0000 0.6176
Pd ×4 at 0.0000 0.5000 0.7500
Volume 83.3 Å³ per formula unit, formation energy -96 kcal/mol
Same arrangement of atoms: CaIr2Ge2, CaRu2P2